## Relaxed crystal structures (computed, from a machine-learned potential, ±0.03 eV/atom)

HfTaP3O12
Space group R3c (No. 161), 102 atoms in the conventional cell
Cell: a = 8.746 Å, c = 22.368 Å
Hf ×6 at 0.6667 0.3333 0.6931; neighbours 6 O at 2.03 Å
Ta ×6 at 0.6667 0.3333 0.9760; neighbours 6 O at 1.94–1.98 Å
P ×18 at 0.6101 0.6568 0.9167; neighbours 4 O at 1.50–1.54 Å
O ×18 at 0.5296 0.6880 0.9713; neighbours 1 P at 1.50 Å, 1 Hf at 2.05 Å
O ×18 at 0.7997 0.9590 0.6948; neighbours 1 P at 1.54 Å, 1 Ta at 1.98 Å
O ×18 at 0.6835 0.1437 0.7403; neighbours 1 P at 1.51 Å, 1 Hf at 2.03 Å
O ×18 at 0.6214 0.4877 0.9260; neighbours 1 P at 1.54 Å, 1 Ta at 1.94 Å
Volume 247.0 Å³ per formula unit, formation energy -2.939 eV/atom

---

PbHfO3
Space group Pm-3m (No. 221), 5 atoms in the conventional cell
Cell: a = 4.116 Å
Hf ×1 at 0.0000 0.0000 0.0000; neighbours 6 O at 2.06 Å
Pb ×1 at 0.5000 0.5000 0.5000; neighbours 12 O at 2.91 Å
O ×3 at 0.5000 0.0000 0.0000; neighbours 2 Hf at 2.06 Å, 4 Pb at 2.91 Å
Volume 69.7 Å³ per formula unit, formation energy -2.690 eV/atom

---

PbHf8O24
Space group C2/m (No. 12), 66 atoms in the conventional cell
Cell: a = 16.138 Å, b = 8.336 Å, c = 8.766 Å, β = 116.76 °
Hf ×8 at 0.4334 0.2498 0.7515; neighbours 6 O at 1.94–2.18 Å
Hf ×8 at 0.1957 0.2475 0.7505; neighbours 6 O at 1.95–2.18 Å
Pb ×2 at 0.0000 0.5000 0.5000; neighbours 8 O at 2.12–2.67 Å
O ×4 at 0.5000 0.2269 0.0000; neighbours 2 Hf at 1.96 Å
O ×8 at 0.0658 0.8123 0.7562; neighbours 2 Hf at 2.18 Å
O ×4 at 0.4700 0.0000 0.7512; neighbours 2 Hf at 2.16 Å, 1 Pb at 2.46 Å
O ×4 at 0.1703 0.5000 0.7610; neighbours 2 Hf at 2.15 Å, 1 Pb at 2.67 Å
O ×4 at 0.3168 0.5000 0.3047; neighbours 2 Hf at 2.11 Å
O ×4 at 0.2500 0.2500 0.0000; neighbours 2 Hf at 1.96 Å
O ×8 at 0.0910 0.3156 0.5026; neighbours 1 Pb at 2.12 Å, 2 Hf at 2.14 Å
O ×8 at 0.3039 0.2470 0.7064; neighbours 2 Hf at 1.94 Å
O ×4 at 0.0761 0.0000 0.2811; neighbours 2 Hf at 2.10 Å
Volume 526.5 Å³ per formula unit, formation energy -2.197 eV/atom

---

PbHfO3
Space group Pbam (No. 55), 40 atoms in the conventional cell
Cell: a = 5.842 Å, b = 11.707 Å, c = 8.148 Å
Hf ×8 at 0.2587 0.1240 0.2504; neighbours 6 O at 2.03–2.17 Å
Pb ×4 at 0.1985 0.8765 0.5000; neighbours 8 O at 2.49–2.95 Å
Pb ×4 at 0.2053 0.8695 0.0000; neighbours 6 O at 2.40–3.03 Å
O ×4 at 0.0000 0.5000 0.7299; neighbours 2 Hf at 2.03 Å, 2 Pb at 2.95 Å
O ×4 at 0.2248 0.1553 0.5000; neighbours 2 Hf at 2.08 Å, 2 Pb at 2.50–2.63 Å
O ×4 at 0.2008 0.0968 0.0000; neighbours 2 Hf at 2.09 Å, 2 Pb at 2.40–2.66 Å
O ×8 at 0.9700 0.2386 0.7799; neighbours 2 Hf at 2.04–2.17 Å, 3 Pb at 2.42–3.03 Å
O ×4 at 0.0000 0.0000 0.7041; neighbours 2 Hf at 2.13 Å, 2 Pb at 2.49 Å
Volume 69.7 Å³ per formula unit, formation energy -2.745 eV/atom

## Relaxed crystal structure

Pb4Hf2Sb2O13
Space group Imm2 (No. 44), 42 atoms in the conventional cell
Cell: a = 7.480 Å, b = 7.512 Å, c = 10.581 Å
Hf ×4 at 0.5000 0.2485 0.4997
Sb ×4 at 0.2507 0.0000 0.7494
Pb ×4 at 0.0000 0.7479 0.5010
Pb ×4 at 0.2473 0.0000 0.2475
O ×2 at 0.0000 0.0000 0.0847
O ×2 at 0.0000 0.0000 0.6826
O ×8 at 0.7055 0.3104 0.3733
O ×2 at 0.5000 0.0000 0.4232
O ×2 at 0.5000 0.0000 0.8143
O ×8 at 0.2971 0.1875 0.6255
O ×2 at 0.0000 0.0000 0.3791
Volume 297.3 Å³ per formula unit, formation energy -2.153 eV/atom